Crystal structure (calculated, ±0.03 eV per atom)

### Na3CdRh8O16
Space group Pm (No. 6), 28 atoms in the conventional cell
Cell: a = 8.965 Å, b = 3.037 Å, c = 10.711 Å, β = 90.06 °
Na ×1 at 0.7642 0.0000 0.3417; neighbours 8 O at 2.37–2.58 Å
Na ×1 at 0.7373 0.5000 0.8419; neighbours 8 O at 2.35–2.51 Å
Na ×1 at 0.2370 0.5000 0.6584; neighbours 8 O at 2.36–2.50 Å
Cd ×1 at 0.2628 0.0000 0.1613; neighbours 8 O at 2.38–2.42 Å
Rh ×1 at 0.9124 0.0000 0.6036; neighbours 6 O at 1.98–2.03 Å
Rh ×1 at 0.4133 0.0000 0.8962; neighbours 6 O at 1.98–2.06 Å
Rh ×1 at 0.0868 0.5000 0.4022; neighbours 6 O at 2.00–2.06 Å
Rh ×1 at 0.5893 0.5000 0.0984; neighbours 6 O at 2.00–2.03 Å
Rh ×1 at 0.9419 0.0000 0.1159; neighbours 6 O at 2.01–2.06 Å
Rh ×1 at 0.4480 0.0000 0.3854; neighbours 6 O at 2.02–2.08 Å
Rh ×1 at 0.0548 0.5000 0.8831; neighbours 6 O at 1.98–2.03 Å
Rh ×1 at 0.5553 0.5000 0.6166; neighbours 6 O at 1.99–2.03 Å
O ×1 at 0.0415 0.0000 0.2861; neighbours 3 Rh at 2.00–2.03 Å, 1 Cd at 2.39 Å, 1 Na at 2.56 Å
O ×1 at 0.5253 0.0000 0.2079; neighbours 3 Rh at 2.00–2.02 Å, 1 Cd at 2.40 Å, 1 Na at 2.58 Å
O ×1 at 0.9662 0.5000 0.7136; neighbours 3 Rh at 1.98 Å, 2 Na at 2.47–2.50 Å
O ×1 at 0.4683 0.5000 0.7873; neighbours 3 Rh at 1.98 Å, 2 Na at 2.48 Å
O ×1 at 0.6958 0.0000 0.6583; neighbours 3 Rh at 2.02 Å, 2 Na at 2.51 Å
O ×1 at 0.1956 0.0000 0.8394; neighbours 3 Rh at 2.03 Å, 2 Na at 2.49 Å
O ×1 at 0.3019 0.5000 0.3347; neighbours 3 Rh at 2.06–2.08 Å, 2 Cd at 2.42 Å
O ×1 at 0.8034 0.5000 0.1605; neighbours 3 Rh at 2.02 Å, 2 Na at 2.49 Å
O ×1 at 0.6172 0.0000 0.9757; neighbours 3 Rh at 2.02 Å, 2 Na at 2.35 Å
O ×1 at 0.1139 0.0000 0.5247; neighbours 3 Rh at 2.00–2.02 Å, 2 Na at 2.36 Å
O ×1 at 0.3823 0.5000 0.0233; neighbours 3 Rh at 2.02–2.06 Å, 2 Cd at 2.38 Å
O ×1 at 0.8824 0.5000 0.4805; neighbours 3 Rh at 2.02 Å, 2 Na at 2.37 Å
O ×1 at 0.9153 0.0000 0.9293; neighbours 3 Rh at 2.01–2.03 Å, 2 Na at 2.39 Å
O ×1 at 0.4153 0.0000 0.5719; neighbours 3 Rh at 2.02 Å, 2 Na at 2.39 Å
O ×1 at 0.0874 0.5000 0.0701; neighbours 3 Rh at 2.02–2.06 Å, 2 Cd at 2.39 Å
O ×1 at 0.5849 0.5000 0.4321; neighbours 3 Rh at 1.99–2.02 Å, 2 Na at 2.42 Å
Volume 291.7 Å³ per formula unit, formation energy −31.02 eV per formula unit